Relaxed crystal structures (computed, ±0.03 eV/atom)

AlBi3O9
Space group P1 (No. 1), 13 atoms in the conventional cell
Cell: a = 3.967 Å, b = 4.201 Å, c = 10.216 Å, α = 86.78 °, β = 79.67 °, γ = 88.14 °
Al ×1 at 0.6232 0.7138 0.0116; neighbours 5 O at 1.79–2.14 Å
Bi ×1 at 0.2330 0.3904 0.8154; neighbours 7 O at 2.14–2.86 Å
Bi ×1 at 0.1296 0.2199 0.1783; neighbours 6 O at 2.17–2.90 Å
Bi ×1 at 0.4085 0.6246 0.4115; neighbours 6 O at 1.98–2.23 Å
O ×1 at 0.5640 0.1366 0.0210; neighbours 1 Al at 1.79 Å, 2 Bi at 2.17–2.81 Å
O ×1 at 0.9288 0.6141 0.3566; neighbours 3 Bi at 2.04–2.54 Å
O ×1 at 0.8042 0.0987 0.6614; neighbours 1 O at 1.20 Å, 2 Bi at 2.81–2.86 Å
O ×1 at 0.6851 0.6341 0.8359; neighbours 1 Al at 1.82 Å, 2 Bi at 2.14–2.35 Å
O ×1 at 0.4779 0.6053 0.1907; neighbours 1 Al at 1.85 Å, 3 Bi at 2.19–2.90 Å
O ×1 at 0.8255 0.0938 0.5429; neighbours 1 O at 1.20 Å
O ×1 at 0.0959 0.6335 0.0062; neighbours 2 Al at 1.89–2.14 Å, 2 Bi at 2.22–2.42 Å
O ×1 at 0.4116 0.1198 0.3598; neighbours 3 Bi at 2.12–2.34 Å
O ×1 at 0.3127 0.6154 0.6087; neighbours 2 Bi at 1.98–2.24 Å
Volume 167.2 Å³ per formula unit, formation energy -1.189 eV/atom

---

Al4Bi2O9
Space group Pbam (No. 55), 30 atoms in the conventional cell
Cell: a = 7.710 Å, b = 8.076 Å, c = 5.673 Å
Al ×4 at 0.6494 0.8389 0.0000; neighbours 4 O at 1.74–1.79 Å
Al ×4 at 0.5000 0.5000 0.7607; neighbours 6 O at 1.86–1.94 Å
Bi ×4 at 0.8295 0.6666 0.5000; neighbours 6 O at 2.12–2.90 Å
O ×4 at 0.8580 0.9304 0.5000; neighbours 2 Al at 1.92 Å, 2 Bi at 2.14–2.39 Å
O ×4 at 0.8636 0.9120 0.0000; neighbours 3 Al at 1.75–1.86 Å
O ×8 at 0.3715 0.2941 0.7501; neighbours 2 Al at 1.79–1.94 Å, 2 Bi at 2.12–2.90 Å
O ×2 at 0.5000 0.0000 0.0000; neighbours 2 Al at 1.74 Å
Volume 176.6 Å³ per formula unit, formation energy -2.737 eV/atom